## Crystal structures (computed, from a machine-learned potential, ±0.03 eV/atom)

### Ba2ScIrO6
Space group Fm-3m (No. 225), 40 atoms in the conventional cell
Cell: a = 8.108 Å
Ba ×8 at 0.2500 0.2500 0.2500; neighbours 12 O at 2.87 Å
Sc ×4 at 0.5000 0.5000 0.0000; neighbours 6 O at 2.09 Å
Ir ×4 at 0.5000 0.5000 0.5000; neighbours 6 O at 1.97 Å
O ×24 at 0.5000 0.0000 0.2426; neighbours 1 Ir at 1.97 Å, 1 Sc at 2.09 Å, 4 Ba at 2.87 Å
Volume 133.3 Å³ per formula unit, formation energy -2.677 eV/atom

### Ba3SmIr2O9
Space group P1 (No. 1), 30 atoms in the conventional cell
Cell: a = 5.911 Å, b = 6.045 Å, c = 15.264 Å, α = 89.54 °, β = 87.38 °, γ = 63.27 °
Ba ×1 at 0.0449 0.0337 0.2527; neighbours 11 O at 2.62–3.61 Å
Ba ×1 at 0.0096 0.0396 0.7681; neighbours 10 O at 2.48–3.51 Å
Ba ×1 at 0.3287 0.3616 0.8989; neighbours 11 O at 2.52–3.37 Å
Ba ×1 at 0.7436 0.6994 0.4008; neighbours 10 O at 2.64–3.52 Å
Ba ×1 at 0.6360 0.6829 0.0693; neighbours 10 O at 2.50–3.60 Å
Ba ×1 at 0.4370 0.3216 0.6318; neighbours 8 O at 2.56–3.51 Å
Sm ×1 at 0.0027 0.0203 0.9924; neighbours 6 O at 2.17–2.45 Å
Sm ×1 at 0.1202 0.9378 0.5216; neighbours 5 O at 2.08–2.31 Å
Ir ×1 at 0.3380 0.3416 0.1505; neighbours 5 O at 1.94–2.23 Å
Ir ×1 at 0.7627 0.7270 0.6511; neighbours 4 O at 1.92–2.06 Å
Ir ×1 at 0.6753 0.6740 0.8395; neighbours 6 O at 1.93–2.06 Å
Ir ×1 at 0.3863 0.4320 0.3278; neighbours 5 O at 1.91–2.10 Å
O ×1 at 0.4465 0.5615 0.2136; neighbours 2 Ir at 1.99 Å, 3 Ba at 2.67–3.61 Å
O ×1 at 0.5260 0.9399 0.7478; neighbours 2 Ir at 2.00–2.03 Å, 4 Ba at 2.77–3.22 Å
O ×1 at 0.9858 0.5687 0.7555; neighbours 2 Ir at 2.04–2.06 Å, 4 Ba at 2.92–3.14 Å
O ×1 at 0.0708 0.5008 0.2667; neighbours 2 Ir at 1.99–2.23 Å, 3 Ba at 2.64–3.16 Å
O ×1 at 0.5191 0.1146 0.2469; neighbours 2 Ir at 2.00–2.10 Å, 4 Ba at 2.93–3.60 Å
O ×1 at 0.5583 0.4722 0.7761; neighbours 1 Ir at 1.93 Å, 4 Ba at 2.52–3.51 Å
O ×1 at 0.8210 0.1015 0.4161; neighbours 1 O at 1.47 Å, 1 Sm at 2.31 Å, 3 Ba at 2.68–3.44 Å
O ×1 at 0.3525 0.8141 0.9144; neighbours 1 Ir at 2.01 Å, 1 Sm at 2.17 Å, 4 Ba at 2.81–3.26 Å
O ×1 at 0.7812 0.8899 0.9112; neighbours 1 Ir at 2.03 Å, 1 Sm at 2.23 Å, 4 Ba at 2.86–3.37 Å
O ×1 at 0.2735 0.7629 0.3864; neighbours 1 Ir at 2.00 Å, 1 Sm at 2.28 Å, 3 Ba at 2.62–3.32 Å
O ×1 at 0.5840 0.3300 0.4293; neighbours 1 O at 1.47 Å, 1 Ir at 1.91 Å, 4 Ba at 2.81–3.59 Å
O ×1 at 0.9107 0.2023 0.6180; neighbours 1 Sm at 2.08 Å, 3 Ba at 2.48–3.51 Å
O ×1 at 0.0209 0.6251 0.5580; neighbours 1 Ir at 1.92 Å, 1 Sm at 2.28 Å, 2 Ba at 2.62–2.89 Å
O ×1 at 0.8394 0.3834 0.9242; neighbours 1 Ir at 2.06 Å, 1 Sm at 2.23 Å, 4 Ba at 2.74–3.12 Å
O ×1 at 0.5051 0.8696 0.5637; neighbours 1 Ir at 1.96 Å, 1 Sm at 2.25 Å, 2 Ba at 2.76–2.78 Å
O ×1 at 0.9419 0.8366 0.1157; neighbours 1 O at 1.52 Å, 1 Sm at 2.27 Å, 2 Ba at 2.50–2.64 Å
O ×1 at 0.1511 0.6199 0.0657; neighbours 1 O at 1.52 Å, 1 Ir at 2.04 Å, 1 Sm at 2.45 Å, 3 Ba at 2.89–3.06 Å
O ×1 at 0.2271 0.1356 0.0862; neighbours 1 Ir at 1.94 Å, 1 Sm at 2.31 Å, 4 Ba at 2.72–3.59 Å
Volume 243.3 Å³ per formula unit, formation energy -1.969 eV/atom

### Ba3SmIr2O9
Space group P6_3/mmc (No. 194), 30 atoms in the conventional cell
Cell: a = 5.888 Å, c = 14.660 Å
Ba ×2 at 0.0000 0.0000 0.7500; neighbours 12 O at 2.95–2.97 Å
Ba ×4 at 0.6667 0.3333 0.0959; neighbours 12 O at 2.88–3.15 Å
Sm ×2 at 0.0000 0.0000 0.0000; neighbours 6 O at 2.23 Å
Ir ×4 at 0.6667 0.3333 0.8345; neighbours 6 O at 1.95–2.04 Å, 1 Ir at 2.48 Å
O ×6 at 0.5083 0.0167 0.7500; neighbours 2 Ir at 2.04 Å, 4 Ba at 2.88–2.95 Å
O ×12 at 0.8227 0.6455 0.5892; neighbours 1 Ir at 1.95 Å, 1 Sm at 2.23 Å, 4 Ba at 2.95–3.15 Å
Volume 220.1 Å³ per formula unit, formation energy -2.344 eV/atom

### Ba3SrIr2O9
Space group C2/c (No. 15), 60 atoms in the conventional cell
Cell: a = 5.978 Å, b = 10.267 Å, c = 14.858 Å, β = 92.42 °
Ba ×4 at 0.5000 0.4913 0.7500; neighbours 12 O at 2.69–3.43 Å
Ba ×8 at 0.5085 0.8333 0.5929; neighbours 12 O at 2.76–3.43 Å
Sr ×4 at 0.5000 0.5000 0.5000; neighbours 6 O at 2.34–2.37 Å
Ir ×8 at 0.4785 0.1646 0.8345; neighbours 6 O at 1.91–2.05 Å, 1 Ir at 2.53 Å
O ×8 at 0.2299 0.9089 0.3931; neighbours 1 Ir at 1.91 Å, 1 Sr at 2.34 Å, 4 Ba at 2.69–3.43 Å
O ×4 at 0.5000 0.0081 0.7500; neighbours 2 Ir at 2.05 Å, 4 Ba at 2.95–2.99 Å
O ×8 at 0.5436 0.6800 0.0957; neighbours 1 Ir at 1.91 Å, 1 Sr at 2.34 Å, 4 Ba at 2.79–3.22 Å
O ×8 at 0.7309 0.2399 0.7639; neighbours 2 Ir at 2.03 Å, 4 Ba at 2.76–3.24 Å
O ×8 at 0.3187 0.0917 0.5764; neighbours 1 Ir at 1.91 Å, 1 Sr at 2.37 Å, 4 Ba at 2.86–3.43 Å
Volume 227.8 Å³ per formula unit, formation energy -2.128 eV/atom

### Ba2SrIrO6
Space group Fm-3m (No. 225), 40 atoms in the conventional cell
Cell: a = 8.518 Å
Ba ×8 at 0.2500 0.7500 0.7500; neighbours 12 O at 3.02 Å
Sr ×4 at 0.5000 0.0000 0.0000; neighbours 6 O at 2.34 Å
Ir ×4 at 0.0000 0.0000 0.0000; neighbours 6 O at 1.91 Å
O ×24 at 0.7752 0.5000 0.5000; neighbours 1 Ir at 1.91 Å, 1 Sr at 2.34 Å, 4 Ba at 3.02 Å
Volume 154.5 Å³ per formula unit, formation energy -2.283 eV/atom

### Ba2TbIrO6
Space group Fm-3m (No. 225), 40 atoms in the conventional cell
Cell: a = 8.322 Å
Ba ×8 at 0.2500 0.2500 0.7500; neighbours 12 O at 2.94 Å
Tb ×4 at 0.5000 0.0000 0.0000; neighbours 6 O at 2.19 Å
Ir ×4 at 0.0000 0.5000 0.5000; neighbours 6 O at 1.97 Å
O ×24 at 0.5000 0.0000 0.2631; neighbours 1 Ir at 1.97 Å, 1 Tb at 2.19 Å, 4 Ba at 2.94 Å
Volume 144.1 Å³ per formula unit, formation energy -2.635 eV/atom

### Ba3YIr2O9
Space group P6_3mc (No. 186), 30 atoms in the conventional cell
Cell: a = 5.832 Å, c = 14.636 Å
Ba ×2 at 0.0000 0.0000 0.7555; neighbours 12 O at 2.92–3.07 Å
Ba ×2 at 0.6667 0.3333 0.5762; neighbours 12 O at 2.84–3.27 Å
Ba ×2 at 0.6667 0.3333 0.9014; neighbours 12 O at 2.70–3.11 Å
Y ×2 at 0.6667 0.3333 0.1516; neighbours 6 O at 2.13–2.27 Å
Ir ×2 at 0.0000 0.0000 0.9956; neighbours 6 O at 1.94–2.01 Å
Ir ×2 at 0.6667 0.3333 0.3451; neighbours 6 O at 1.98–2.01 Å
O ×6 at 0.8458 0.6915 0.0745; neighbours 1 Ir at 1.94 Å, 1 Y at 2.13 Å, 4 Ba at 2.92–3.11 Å
O ×6 at 0.1663 0.3325 0.9202; neighbours 2 Ir at 2.01 Å, 4 Ba at 2.84–2.94 Å
O ×6 at 0.5109 0.0218 0.2634; neighbours 1 Ir at 1.98 Å, 1 Y at 2.27 Å, 4 Ba at 2.70–3.27 Å
Volume 215.5 Å³ per formula unit, formation energy -2.306 eV/atom

### Ba2YIrO6
Space group Fm-3m (No. 225), 40 atoms in the conventional cell
Cell: a = 8.319 Å
Ba ×8 at 0.7500 0.2500 0.2500; neighbours 12 O at 2.94 Å
Y ×4 at 0.0000 0.5000 0.5000; neighbours 6 O at 2.20 Å
Ir ×4 at 0.5000 0.0000 0.0000; neighbours 6 O at 1.96 Å
O ×24 at 0.0000 0.0000 0.7355; neighbours 1 Ir at 1.96 Å, 1 Y at 2.20 Å, 4 Ba at 2.94 Å
Volume 143.9 Å³ per formula unit, formation energy -2.661 eV/atom

* * *

## Lowest-energy products of mixtures of solids, 0 K

5 IrBr3 + 3 Ta → 5 Ir + 3 TaBr5   -245 ± 10 kcal/mol
LiF + Dy: no products of lower energy found
NaI + KI: no products of lower energy found

* * *

12 IrBr3 + 13 W -> 9 WBr4 + 4 WIr3
Formation energies (kJ/mol): IrBr3 −143.115; W 0.000; WBr4 −249.767; WIr3 −135.979.
ΔE = 9×(−249.767) + 4×(−135.979) − 12×(−143.115) − 13×(0.000) ≈ −1074 ± 80 kJ/mol

6 GeBr2 + 4 Eu -> 5 Ge + 4 EuBr2 + GeBr4
Formation energies (kJ/mol): GeBr2 −166.8; Eu 0.0; Ge 0.0; EuBr2 −699.4; GeBr4 −345.2.
ΔE = 5×(0.0) + 4×(−699.4) + 1×(−345.2) − 6×(−166.8) − 4×(0.0) ≈ −2142 ± 40 kJ/mol

ZnBr2 + AuBr3: no products of lower energy found

TcCl4 + AgCl: no products of lower energy found

* * *

IrBr3 + GeBr4: no products of lower energy found
ZrS2 + Rh: no products of lower energy found
TcS2 + Bi2S3: no products of lower energy found
As2Se3 + SiSe2: no products of lower energy found
CaS + PdS: no products of lower energy found
3 CuSe + 2 Tm ⟶ 3 Cu + Tm2Se3   -9.37 ± 0.3 eV
Ho2Te3 + MoTe2: no products of lower energy found
PtO2 + Fe2O3: no products of lower energy found
Tm2S3 + Os: no products of lower energy found
2 CuSe + Zr ⟶ 2 Cu + ZrSe2   -3.70 ± 0.19 eV